Crystal structures (computed, ±0.03 eV per atom)

### LiBa4Rh4O12
Space group Cm (No. 8), 42 atoms in the conventional cell
Cell: a = 10.014 Å, b = 5.674 Å, c = 9.817 Å, β = 93.28 °
Ba ×2 at 0.8333 0.5000 0.2641; neighbours 12 O at 2.52–3.56 Å
Ba ×2 at 0.7118 0.0000 0.7117; neighbours 11 O at 2.55–3.34 Å
Ba ×2 at 0.5247 0.5000 0.4792; neighbours 12 O at 2.70–3.58 Å
Ba ×2 at 0.9704 0.0000 0.0192; neighbours 11 O at 2.70–3.18 Å
Li ×2 at 0.5340 0.0000 0.8835; neighbours 5 O at 1.82–2.14 Å
Rh ×2 at 0.6445 0.0000 0.1119; neighbours 6 O at 2.00–2.09 Å
Rh ×2 at 0.8549 0.5000 0.6172; neighbours 6 O at 1.97–2.09 Å
Rh ×2 at 0.7963 0.5000 0.8870; neighbours 6 O at 2.00–2.05 Å
Rh ×2 at 0.6824 0.0000 0.3838; neighbours 6 O at 1.98–2.03 Å
O ×4 at 0.5923 0.7724 0.2562; neighbours 2 Rh at 1.98–2.01 Å, 4 Ba at 2.79–2.99 Å
O ×2 at 0.6860 0.5000 0.7105; neighbours 2 Rh at 1.97–2.00 Å, 3 Ba at 2.71–2.85 Å
O ×4 at 0.9109 0.2852 0.7762; neighbours 1 Li at 1.99 Å, 2 Rh at 2.03 Å, 4 Ba at 2.62–3.58 Å
O ×2 at 0.8124 0.0000 0.2333; neighbours 2 Rh at 2.00–2.02 Å, 4 Ba at 2.70–3.12 Å
O ×4 at 0.7937 0.2444 0.4884; neighbours 2 Rh at 2.00–2.02 Å, 4 Ba at 2.69–3.06 Å
O ×2 at 0.9443 0.5000 0.0400; neighbours 1 Li at 1.82 Å, 2 Rh at 2.05–2.09 Å, 3 Ba at 2.52–2.86 Å
O ×4 at 0.6850 0.2373 0.9631; neighbours 2 Rh at 2.03 Å, 1 Li at 2.14 Å, 4 Ba at 2.70–3.56 Å
O ×2 at 0.5333 0.0000 0.5160; neighbours 2 Rh at 2.03–2.09 Å, 4 Ba at 2.55–3.09 Å
Volume 278.4 Å³ per formula unit, formation energy -37.86 eV per formula unit

---

### LiBa4Rh4O12
Space group Cm (No. 8), 42 atoms in the conventional cell
Cell: a = 10.074 Å, b = 5.658 Å, c = 9.716 Å, β = 94.17 °
Ba ×2 at 0.6301 0.0000 0.2736; neighbours 12 O at 2.60–3.59 Å
Ba ×2 at 0.8378 0.5000 0.7475; neighbours 12 O at 2.64–3.17 Å
Ba ×2 at 0.9793 0.0000 0.5137; neighbours 12 O at 2.75–3.63 Å
Ba ×2 at 0.5376 0.5000 0.9551; neighbours 10 O at 2.59–3.06 Å
Li ×2 at 0.8614 0.0000 0.1499; neighbours 4 O at 1.88–2.07 Å
Rh ×2 at 0.8431 0.5000 0.1135; neighbours 6 O at 1.96–2.17 Å
Rh ×2 at 0.6547 0.0000 0.6137; neighbours 6 O at 1.98–2.02 Å, 1 Rh at 2.65 Å
Rh ×2 at 0.6821 0.0000 0.8870; neighbours 6 O at 2.00–2.05 Å, 1 Rh at 2.65 Å
Rh ×2 at 0.8106 0.5000 0.3845; neighbours 6 O at 1.99–2.02 Å
O ×4 at 0.8959 0.2624 0.2660; neighbours 1 Li at 1.88 Å, 2 Rh at 2.00–2.04 Å, 3 Ba at 2.71–3.07 Å
O ×4 at 0.5937 0.7693 0.7512; neighbours 2 Rh at 2.00–2.02 Å, 4 Ba at 2.59–2.93 Å
O ×2 at 0.8177 0.0000 0.7406; neighbours 2 Rh at 1.98–2.04 Å, 4 Ba at 2.83–2.93 Å
O ×2 at 0.6786 0.5000 0.2173; neighbours 2 Rh at 2.00–2.02 Å, 4 Ba at 2.83–3.63 Å
O ×4 at 0.7138 0.7416 0.4916; neighbours 2 Rh at 2.00 Å, 4 Ba at 2.66–3.04 Å
O ×4 at 0.8015 0.2299 0.9917; neighbours 2 Rh at 1.96–2.00 Å, 1 Li at 2.07 Å, 4 Ba at 2.76–3.59 Å
O ×2 at 0.9684 0.5000 0.5210; neighbours 2 Rh at 1.99–2.02 Å, 4 Ba at 2.64–3.00 Å
O ×2 at 0.5320 0.0000 0.0188; neighbours 2 Rh at 2.05–2.17 Å, 4 Ba at 2.60–3.17 Å
Volume 276.2 Å³ per formula unit, formation energy -37.98 eV per formula unit

---

### LiBa2Zn2S2O2
Space group Cm (No. 8), 18 atoms in the conventional cell
Cell: a = 12.280 Å, b = 3.998 Å, c = 7.377 Å, β = 104.81 °
Ba ×2 at 0.6105 0.5000 0.7511; neighbours 3 O at 2.56–2.78 Å, 5 S at 3.33–3.54 Å
Ba ×2 at 0.8335 0.0000 0.2717; neighbours 2 O at 2.57–2.97 Å, 5 S at 3.38–3.55 Å
Li ×2 at 0.4919 0.0000 0.0119; neighbours 2 O at 2.00 Å, 2 S at 2.63–2.72 Å
Zn ×2 at 0.8408 0.0000 0.8133; neighbours 2 O at 1.92–1.98 Å, 2 S at 2.39 Å
Zn ×2 at 0.6108 0.5000 0.2361; neighbours 1 O at 1.96 Å, 2 S at 2.38 Å
S ×2 at 0.8643 0.5000 0.6508; neighbours 2 Zn at 2.39 Å, 1 Li at 2.72 Å, 5 Ba at 3.38–3.54 Å
S ×2 at 0.5672 0.0000 0.3786; neighbours 2 Zn at 2.38 Å, 1 Li at 2.63 Å, 5 Ba at 3.33–3.55 Å
O ×2 at 0.7169 0.0000 0.9289; neighbours 1 Zn at 1.92 Å, 3 Ba at 2.56 Å
O ×2 at 0.4830 0.5000 0.0132; neighbours 2 Zn at 1.96–1.98 Å, 2 Li at 2.00 Å, 2 Ba at 2.78–2.97 Å
Volume 175.0 Å³ per formula unit, formation energy -16.18 eV per formula unit

---

### LiBaTbSbO6
Space group F-43m (No. 216), 40 atoms in the conventional cell
Cell: a = 8.197 Å
Ba ×4 at 0.2500 0.7500 0.7500; neighbours 12 O at 2.90 Å
Li ×4 at 0.2500 0.2500 0.7500
Tb ×4 at 0.5000 0.0000 0.0000; neighbours 6 O at 2.13 Å
Sb ×4 at 0.5000 0.5000 0.0000; neighbours 6 O at 1.97 Å
O ×24 at 0.2404 0.0000 0.0000; neighbours 1 Sb at 1.97 Å, 1 Tb at 2.13 Å, 2 Ba at 2.90 Å
Volume 137.7 Å³ per formula unit, formation energy -25.63 eV per formula unit

---

### LiBa3Ti5Sb3O21
Space group Cmc2_1 (No. 36), 132 atoms in the conventional cell
Cell: a = 15.629 Å, b = 9.000 Å, c = 11.625 Å
Ba ×8 at 0.7977 0.2992 0.7493; neighbours 13 O at 2.73–3.52 Å
Ba ×4 at 0.5000 0.5991 0.2509; neighbours 13 O at 2.67–3.56 Å
Li ×4 at 0.5000 0.0017 0.7654; neighbours 3 O at 1.85 Å
Ti ×8 at 0.8711 0.3789 0.4042; neighbours 6 O at 1.85–2.15 Å
Ti ×8 at 0.8751 0.3717 0.0871; neighbours 6 O at 1.87–2.12 Å
Ti ×4 at 0.0000 0.2445 0.9129; neighbours 6 O at 1.87–2.12 Å
Sb ×8 at 0.8333 0.9982 0.0003; neighbours 6 O at 1.96–1.98 Å
Sb ×4 at 0.0000 0.2583 0.5869; neighbours 6 O at 1.94–2.01 Å
O ×8 at 0.9000 0.3969 0.5743; neighbours 1 Sb at 2.01 Å, 2 Ti at 2.04–2.12 Å, 1 Ba at 2.73 Å
O ×8 at 0.8978 0.3986 0.9262; neighbours 3 Ti at 1.92–2.12 Å, 1 Ba at 2.73 Å
O ×8 at 0.8973 0.3973 0.2494; neighbours 2 Ti at 1.85–1.93 Å, 1 Li at 1.85 Å, 3 Ba at 3.13–3.52 Å
O ×8 at 0.8415 0.1730 0.1015; neighbours 1 Ti at 1.87 Å, 1 Sb at 1.97 Å, 2 Ba at 2.78–3.10 Å
O ×8 at 0.8420 0.1765 0.4008; neighbours 1 Ti at 1.88 Å, 1 Sb at 1.96 Å, 2 Ba at 2.81–3.10 Å
O ×8 at 0.9164 0.0972 0.8994; neighbours 1 Ti at 1.87 Å, 1 Sb at 1.96 Å, 2 Ba at 2.79–3.13 Å
O ×8 at 0.9152 0.0984 0.6067; neighbours 2 Sb at 1.97 Å, 2 Ba at 2.78–3.06 Å
O ×8 at 0.7439 0.0718 0.8948; neighbours 1 Ti at 1.86 Å, 1 Sb at 1.97 Å, 2 Ba at 2.79–3.05 Å
O ×8 at 0.7406 0.0718 0.6006; neighbours 1 Ti at 1.88 Å, 1 Sb at 1.96 Å, 2 Ba at 2.82–3.06 Å
O ×4 at 0.5000 0.7993 0.4206; neighbours 1 Sb at 1.97 Å, 2 Ti at 2.15 Å, 1 Ba at 2.67 Å
O ×4 at 0.0000 0.2932 0.0727; neighbours 3 Ti at 1.91–2.08 Å, 1 Ba at 2.71 Å
O ×4 at 0.0000 0.2963 0.7514; neighbours 1 Li at 1.86 Å, 1 Ti at 1.93 Å, 1 Sb at 1.94 Å, 3 Ba at 3.16–3.56 Å
Volume 408.8 Å³ per formula unit, formation energy -93.51 eV per formula unit

---

### LiBa2V2Si4O14
Space group P1 (No. 1), 23 atoms in the conventional cell
Cell: a = 5.415 Å, b = 7.158 Å, c = 7.992 Å, α = 90.68 °, β = 109.23 °, γ = 90.78 °
Ba ×1 at 0.1887 0.7438 0.4065; neighbours 11 O at 2.70–3.20 Å
Ba ×1 at 0.7776 0.2378 0.5869; neighbours 11 O at 2.71–3.19 Å
Li ×1 at 0.8597 0.4828 0.0033; neighbours 5 O at 1.80–2.45 Å
V ×1 at 0.8681 0.7496 0.7699; neighbours 5 O at 1.61–2.03 Å
V ×1 at 0.1032 0.2272 0.2067; neighbours 5 O at 1.76–2.12 Å
Si ×1 at 0.5811 0.5182 0.2040; neighbours 4 O at 1.59–1.65 Å
Si ×1 at 0.3635 0.4698 0.7795; neighbours 4 O at 1.60–1.65 Å
Si ×1 at 0.5940 0.9653 0.2075; neighbours 4 O at 1.60–1.66 Å
Si ×1 at 0.3772 0.0192 0.7884; neighbours 4 O at 1.59–1.67 Å
O ×1 at 0.8724 0.4423 0.2605; neighbours 1 Si at 1.60 Å, 1 Li at 2.06 Å, 1 V at 2.12 Å, 2 Ba at 2.73–3.19 Å
O ×1 at 0.5825 0.5545 0.7019; neighbours 1 Si at 1.62 Å, 1 V at 2.00 Å, 1 Li at 2.45 Å, 2 Ba at 2.78–2.97 Å
O ×1 at 0.8857 0.0486 0.2941; neighbours 1 Si at 1.60 Å, 1 V at 2.01 Å, 2 Ba at 2.73–2.92 Å
O ×1 at 0.5797 0.9319 0.6987; neighbours 1 Si at 1.62 Å, 1 V at 1.99 Å, 2 Ba at 2.71–2.89 Å
O ×1 at 0.4744 0.5066 0.9895; neighbours 2 Si at 1.60–1.62 Å, 1 Li at 2.06 Å
O ×1 at 0.4824 0.9885 0.9968; neighbours 2 Si at 1.59 Å
O ×1 at 0.9734 0.7379 0.9831; neighbours 1 V at 1.61 Å, 1 Li at 1.94 Å, 1 Ba at 3.20 Å
O ×1 at 0.9768 0.2548 0.9754; neighbours 1 V at 1.76 Å, 1 Li at 1.80 Å, 1 Ba at 2.93 Å
O ×1 at 0.6116 0.7416 0.2608; neighbours 2 Si at 1.65 Å, 2 Ba at 2.89–2.95 Å
O ×1 at 0.3473 0.2433 0.7327; neighbours 2 Si at 1.65 Å, 2 Ba at 2.92 Å
O ×1 at 0.3890 0.4270 0.2954; neighbours 1 Si at 1.59 Å, 1 V at 2.03 Å, 2 Ba at 2.79–2.94 Å
O ×1 at 0.0783 0.5564 0.6902; neighbours 1 Si at 1.61 Å, 1 V at 2.03 Å, 2 Ba at 2.74–2.87 Å
O ×1 at 0.3961 0.0462 0.2996; neighbours 1 Si at 1.60 Å, 1 V at 2.01 Å, 2 Ba at 2.70–2.85 Å
O ×1 at 0.0863 0.9308 0.6966; neighbours 1 Si at 1.62 Å, 1 V at 1.96 Å, 2 Ba at 2.75–2.88 Å
Volume 292.4 Å³ per formula unit, formation energy -69.75 eV per formula unit

---

### LiBa2V2Si4O14
Space group P1 (No. 1), 23 atoms in the conventional cell
Cell: a = 5.449 Å, b = 7.102 Å, c = 7.927 Å, α = 88.95 °, β = 73.30 °, γ = 86.08 °
Ba ×1 at 0.1532 0.2383 0.6079; neighbours 11 O at 2.49–3.49 Å
Ba ×1 at 0.7927 0.7434 0.4170; neighbours 11 O at 2.65–3.20 Å
Li ×1 at 0.7038 0.2007 0.4280; neighbours 4 O at 1.76–2.26 Å
V ×1 at 0.9932 0.2966 0.1463; neighbours 4 O at 1.65–2.07 Å
V ×1 at 0.0795 0.7389 0.8006; neighbours 5 O at 1.60–2.10 Å
Si ×1 at 0.5779 0.4691 0.7896; neighbours 4 O at 1.60–1.69 Å
Si ×1 at 0.4223 0.5195 0.2079; neighbours 4 O at 1.60–1.64 Å
Si ×1 at 0.5730 0.0220 0.8132; neighbours 4 O at 1.60–1.70 Å
Si ×1 at 0.3644 0.9793 0.2273; neighbours 4 O at 1.59–1.65 Å
O ×1 at 0.8527 0.5576 0.7128; neighbours 1 Si at 1.61 Å, 1 V at 2.10 Å, 2 Ba at 2.70–2.76 Å
O ×1 at 0.6508 0.4317 0.2851; neighbours 1 Si at 1.62 Å, 1 Li at 2.03 Å, 1 V at 2.06 Å, 2 Ba at 2.72–3.49 Å
O ×1 at 0.8609 0.9309 0.7216; neighbours 1 Si at 1.62 Å, 1 V at 1.96 Å, 2 Ba at 2.77–2.91 Å
O ×1 at 0.5129 0.0450 0.3589; neighbours 1 Si at 1.59 Å, 1 Li at 1.76 Å, 2 Ba at 2.65–2.67 Å
O ×1 at 0.4812 0.4785 0.0002; neighbours 2 Si at 1.60 Å
O ×1 at 0.4996 0.0377 0.0246; neighbours 2 Si at 1.61 Å
O ×1 at 0.0302 0.2623 0.9351; neighbours 1 V at 1.65 Å, 1 Ba at 2.49 Å
O ×1 at 0.9838 0.7208 0.0107; neighbours 1 V at 1.60 Å, 1 Ba at 3.09 Å
O ×1 at 0.6074 0.2414 0.7227; neighbours 2 Si at 1.69 Å, 1 Li at 2.26 Å, 2 Ba at 2.85–2.87 Å
O ×1 at 0.3797 0.7474 0.2461; neighbours 2 Si at 1.64 Å, 2 Ba at 2.94–3.10 Å
O ×1 at 0.3689 0.5574 0.6964; neighbours 1 Si at 1.61 Å, 1 V at 1.96 Å, 2 Ba at 2.81–3.06 Å
O ×1 at 0.1484 0.4410 0.3050; neighbours 1 Si at 1.60 Å, 1 V at 2.03 Å, 2 Ba at 2.77 Å
O ×1 at 0.3600 0.9257 0.7468; neighbours 1 Si at 1.60 Å, 1 V at 2.04 Å, 2 Ba at 2.77–3.20 Å
O ×1 at 0.0648 0.0629 0.2884; neighbours 1 Si at 1.64 Å, 1 V at 2.07 Å, 1 Li at 2.14 Å, 2 Ba at 2.81–3.02 Å
Volume 293.1 Å³ per formula unit, formation energy -68.29 eV per formula unit

---

### LiBa3Ti5Ta3O21
Space group Cmc2_1 (No. 36), 132 atoms in the conventional cell
Cell: a = 15.719 Å, b = 9.025 Å, c = 11.581 Å
Ba ×8 at 0.7036 0.8014 0.7492; neighbours 13 O at 2.71–3.55 Å
Ba ×4 at 0.0000 0.9013 0.7481; neighbours 12 O at 2.71–3.17 Å
Li ×4 at 0.0000 0.4916 0.2235; neighbours 4 O at 1.84–2.36 Å
Ta ×4 at 0.0000 0.7397 0.4098; neighbours 6 O at 1.90–2.04 Å
Ta ×8 at 0.8337 0.0015 0.5010; neighbours 6 O at 1.97–1.99 Å
Ti ×4 at 0.5000 0.2489 0.0851; neighbours 6 O at 1.88–2.09 Å
Ti ×8 at 0.6283 0.1226 0.5943; neighbours 6 O at 1.86–2.12 Å
Ti ×8 at 0.6253 0.1243 0.9106; neighbours 6 O at 1.88–2.11 Å
O ×8 at 0.8972 0.5991 0.7513; neighbours 1 Li at 1.84 Å, 2 Ti at 1.87–1.89 Å, 3 Ba at 3.12–3.55 Å
O ×4 at 0.5000 0.1920 0.5780; neighbours 1 Ta at 2.00 Å, 2 Ti at 2.12 Å, 1 Li at 2.36 Å, 1 Ba at 2.73 Å
O ×4 at 0.5000 0.1936 0.2494; neighbours 1 Li at 1.85 Å, 1 Ta at 1.90 Å, 1 Ti at 1.97 Å, 2 Ba at 3.20 Å
O ×8 at 0.8428 0.8243 0.8992; neighbours 1 Ti at 1.88 Å, 1 Ta at 1.97 Å, 2 Ba at 2.80–3.11 Å
O ×8 at 0.8448 0.8247 0.6015; neighbours 1 Ti at 1.87 Å, 1 Ta at 1.98 Å, 2 Ba at 2.81–3.05 Å
O ×8 at 0.6038 0.8946 0.9262; neighbours 2 Ti at 1.99–2.11 Å, 1 Ta at 2.04 Å, 1 Ba at 2.71 Å
O ×8 at 0.6008 0.9007 0.5738; neighbours 3 Ti at 1.94–2.09 Å, 1 Ba at 2.75 Å
O ×8 at 0.9171 0.9002 0.3988; neighbours 2 Ta at 1.95–1.99 Å, 2 Ba at 2.82–3.15 Å
O ×8 at 0.9163 0.8965 0.1024; neighbours 1 Ti at 1.88 Å, 1 Ta at 1.98 Å, 2 Ba at 2.81–3.10 Å
O ×8 at 0.7412 0.9275 0.4013; neighbours 1 Ti at 1.88 Å, 1 Ta at 1.97 Å, 2 Ba at 2.85–3.07 Å
O ×8 at 0.7427 0.9281 0.1056; neighbours 1 Ti at 1.86 Å, 1 Ta at 1.98 Å, 2 Ba at 2.79–3.02 Å
O ×4 at 0.5000 0.2050 0.9256; neighbours 3 Ti at 1.89–2.11 Å, 1 Ba at 2.71 Å
Volume 410.8 Å³ per formula unit, formation energy -108.86 eV per formula unit